MgSb2O polymorphs (computed, from a machine-learned potential, ±7 meV/atom)

1) P1, 97.4 Å³ per formula unit, energy above the lowest 0 meV/atom; a = 8.347 Å, b = 8.519 Å, c = 9.264 Å, α = 86.1 °, β = 87.8 °, γ = 62.8 °
   Mg: 2 to 3 O at 1.89–2.12 Å, 3 to 4 Sb at 2.61–3.46 Å
   Sb: 0 to 6 O at 1.95–2.07 Å, 0 to 5 Mg at 2.61–3.46 Å, 0 to 3 Sb at 2.81–2.94 Å
   O: 1 Sb at 1.95–2.07 Å, 2 to 3 Mg at 1.89–2.12 Å
2) P1, 94.6 Å³ per formula unit, energy above the lowest 57 meV/atom; a = 6.602 Å, b = 9.680 Å, c = 10.144 Å, α = 65.5 °, β = 74.3 °, γ = 82.4 °
   Mg: 1 to 3 O at 1.89–2.12 Å, 1 to 4 Sb at 2.81–3.43 Å
   Sb: 0 to 5 O at 1.85–2.24 Å, 0 to 4 Mg at 2.81–3.43 Å, 0 to 4 Sb at 2.81–3.00 Å
   O: 1 to 2 Mg at 1.89–2.12 Å, 1 to 2 Sb at 1.85–2.24 Å


MnSb2S4 polymorphs

1) C2/m, 164.8 Å³ per formula unit, energy above the lowest 1 meV/atom; a = 12.639 Å, b = 3.781 Å, c = 15.052 Å, β = 113.6 °
   Mn (0.000, 0.000, 0.000): 6 S at 2.59 Å
   Mn (0.000, 0.000, 0.500): 6 S at 2.52–2.62 Å
   Sb (0.144, 0.500, 0.370): 3 S at 2.46–2.57 Å
   Sb (0.266, 0.500, 0.127): 3 S at 2.46–2.57 Å
   S (0.115, 0.500, 0.961): 1 Sb at 2.46 Å, 2 Mn at 2.60 Å
   S (0.995, 0.000, 0.331): 1 Mn at 2.52 Å, 2 Sb at 2.57 Å
   S (0.656, 0.000, 0.537): 1 Sb at 2.46 Å, 2 Mn at 2.62 Å
   S (0.840, 0.000, 0.826): 2 Sb at 2.57 Å, 1 Mn at 2.59 Å

2) Pnma, 155.2 Å³ per formula unit, energy above the lowest 0 meV/atom; a = 11.390 Å, b = 3.794 Å, c = 14.370 Å
   Mn (0.683, 0.250, 0.834): 6 S at 2.54–2.66 Å
   Sb (0.855, 0.250, 0.558): 3 S at 2.48–2.60 Å
   Sb (0.041, 0.250, 0.114): 3 S at 2.41–2.51 Å
   S (0.278, 0.250, 0.506): 1 Mn at 2.54 Å, 2 Sb at 2.60 Å
   S (0.045, 0.750, 0.595): 1 Sb at 2.48 Å, 2 Mn at 2.66 Å
   S (0.191, 0.250, 0.232): 1 Sb at 2.41 Å, 2 Mn at 2.56 Å
   S (0.579, 0.250, 0.677): 2 Sb at 2.51 Å, 1 Mn at 2.55 Å